Relaxed crystal structures (calculated, ±1.2 kcal/mol per atom)

### Mn3Fe5O12
Space group P1 (No. 1), 40 atoms in the conventional cell
Cell: a = 8.050 Å, b = 8.081 Å, c = 8.088 Å, α = 108.69 °, β = 109.69 °, γ = 109.13 °
Mn ×1 at 0.9655 0.7488 0.2174
Mn ×1 at 0.9991 0.9994 0.0037
Mn ×1 at 0.9972 0.4979 0.4982
Mn ×1 at 0.7480 0.7202 0.4682
Mn ×1 at 0.5025 0.0031 0.5007
Mn ×1 at 0.2494 0.7788 0.0307
Fe ×1 at 0.7905 0.0382 0.2519
Fe ×1 at 0.2821 0.5318 0.2474
Fe ×1 at 0.4668 0.7512 0.7158
Fe ×1 at 0.5374 0.2484 0.2884
Fe ×1 at 0.7158 0.4643 0.7526
Fe ×1 at 0.2137 0.9658 0.7502
Fe ×1 at 0.5044 0.4999 0.9995
Fe ×1 at 0.7471 0.2099 0.9598
Fe ×1 at 0.2509 0.2883 0.5386
Fe ×1 at 0.0364 0.2519 0.7852
O ×1 at 0.7282 0.7700 0.2147
O ×1 at 0.9999 0.7250 0.4556
O ×1 at 0.9478 0.9574 0.7088
O ×1 at 0.7484 0.2572 0.2107
O ×1 at 0.2655 0.5417 0.9915
O ×1 at 0.5460 0.7739 0.5034
O ×1 at 0.2125 0.7550 0.2563
O ×1 at 0.7296 0.9515 0.9556
O ×1 at 0.5010 0.4603 0.2368
O ×1 at 0.9420 0.7348 0.9578
O ×1 at 0.7842 0.4990 0.5523
O ×1 at 0.4556 0.0040 0.7193
O ×1 at 0.2199 0.5005 0.4529
O ×1 at 0.0475 0.2654 0.0489
O ×1 at 0.5522 0.9978 0.2874
O ×1 at 0.7857 0.2444 0.7375
O ×1 at 0.5048 0.5463 0.7676
O ×1 at 0.2678 0.0418 0.0434
O ×1 at 0.4552 0.2266 0.4957
O ×1 at 0.2506 0.7428 0.7902
O ×1 at 0.7223 0.4454 0.9986
O ×1 at 0.0539 0.0545 0.2902
O ×1 at 0.9950 0.2778 0.5442
O ×1 at 0.2772 0.2288 0.7723
Volume 204.7 Å³ per formula unit, formation energy -839 kcal/mol

---

### Co4H12GeP4O22
Space group P2_1/c (No. 14), 86 atoms in the conventional cell
Cell: a = 6.426 Å, b = 16.339 Å, c = 9.245 Å, β = 126.96 °
Co ×4 at 0.5544 0.3549 0.2563
Co ×4 at 0.0872 0.2298 0.0262
Ge ×2 at 0.5000 0.5000 0.5000
P ×4 at 0.0300 0.3907 0.2164
P ×4 at 0.6657 0.3111 0.6277
H ×4 at 0.1859 0.0812 0.1351
H ×4 at 0.3865 0.1282 0.3149
H ×4 at 0.2632 0.4778 0.9969
H ×4 at 0.1692 0.3902 0.9204
H ×4 at 0.5242 0.5037 0.2655
H ×4 at 0.8235 0.3778 0.9308
O ×4 at 0.2182 0.1322 0.1984
O ×4 at 0.3235 0.4220 0.0109
O ×4 at 0.9214 0.3588 0.3126
O ×4 at 0.2032 0.3286 0.2132
O ×4 at 0.9030 0.3164 0.8283
O ×4 at 0.7422 0.2922 0.5035
O ×4 at 0.4659 0.2510 0.1024
O ×4 at 0.6298 0.4712 0.3738
O ×4 at 0.7921 0.4083 0.0098
O ×4 at 0.1580 0.4748 0.2883
O ×4 at 0.5307 0.3951 0.5813
Volume 387.8 Å³ per formula unit, formation energy -1697 kcal/mol

---

### CaMgTl2
Space group Fm-3m (No. 225), 16 atoms in the conventional cell
Cell: a = 7.377 Å
Ca ×4 at 0.0000 0.0000 0.0000
Mg ×4 at 0.0000 0.0000 0.5000
Tl ×8 at 0.2500 0.2500 0.2500
Volume 100.4 Å³ per formula unit, formation energy -32 kcal/mol

---

### Ta2O3
Space group C2/m (No. 12), 20 atoms in the conventional cell
Cell: a = 11.726 Å, b = 2.830 Å, c = 7.502 Å, β = 114.05 °
Ta ×4 at 0.6641 0.5000 0.3459
Ta ×4 at 0.8391 0.5000 0.1417
O ×4 at 0.6369 0.5000 0.0540
O ×4 at 0.6876 0.5000 0.6559
O ×4 at 0.9721 0.5000 0.7074
Volume 56.8 Å³ per formula unit, formation energy -274 kcal/mol

Relaxed crystal structures (±0.05 eV/atom)

ZnCo2O4
Space group Fd-3m (No. 227), 56 atoms in the conventional cell
Cell: a = 8.052 Å
Zn ×8; neighbours 4 O at 1.94 Å
Co ×16; neighbours 6 O at 1.91 Å
O ×32; neighbours 3 Co at 1.91 Å, 1 Zn at 1.94 Å
Volume 65.3 Å³ per formula unit, formation energy -1.536 eV/atom
Same arrangement of atoms: MgEu2Se4, LiCu2O4, CaV2O4, MgAl2O4

VUS3
Space group Pnma (No. 62), 20 atoms in the conventional cell
Cell: a = 6.969 Å, b = 8.954 Å, c = 6.091 Å
U ×4; neighbours 9 S at 2.69–3.75 Å
V ×4; neighbours 6 S at 2.41–2.48 Å
S ×8; neighbours 2 V at 2.47 Å, 3 U at 2.76–3.10 Å
S ×4; neighbours 2 V at 2.41 Å, 3 U at 2.69–3.75 Å
Volume 95.0 Å³ per formula unit, formation energy -1.566 eV/atom

Ba2YFeO5
Space group P2_1/c (No. 14), 36 atoms in the conventional cell
Cell: a = 7.764 Å, b = 6.055 Å, c = 14.486 Å, β = 119.95 °
Ba ×4; neighbours 9 O at 2.63–3.44 Å
Ba ×4; neighbours 10 O at 2.64–3.30 Å
Y ×4; neighbours 6 O at 2.17–2.37 Å
Fe ×4; neighbours 4 O at 1.87 Å
O ×4; neighbours 1 Fe at 1.88 Å, 1 Y at 2.31 Å, 4 Ba at 2.73–3.18 Å
O ×4; neighbours 1 Fe at 1.87 Å, 1 Y at 2.37 Å, 3 Ba at 2.64–3.23 Å
O ×4; neighbours 2 Y at 2.17–2.20 Å, 4 Ba at 2.63–3.18 Å
O ×4; neighbours 1 Fe at 1.88 Å, 1 Y at 2.26 Å, 4 Ba at 2.69–3.30 Å
O ×4; neighbours 1 Fe at 1.87 Å, 1 Y at 2.26 Å, 4 Ba at 2.71–3.44 Å
Volume 147.5 Å³ per formula unit, formation energy -2.978 eV/atom

Ca2Mg
Space group I4/mcm (No. 140), 12 atoms in the conventional cell
Cell: a = 8.161 Å, c = 6.502 Å
Ca ×8; neighbours 4 Mg at 3.46 Å, 11 Ca at 3.75–4.32 Å
Mg ×4; neighbours 2 Mg at 3.25 Å, 8 Ca at 3.46 Å
Volume 108.3 Å³ per formula unit, formation energy -0.036 eV/atom
Same arrangement of atoms: Th2In, Th2Ga, Th2Ag, Zr2Ni